CeFeSi2 polymorphs (computed, ±3 kJ/mol)

1) P2_1/m, 68.4 Å³ per formula unit, relative energy 0.0 kJ/mol; a = 4.324 Å, b = 4.036 Å, c = 8.081 Å, β = 104.2 °
   Ce (0.392, 0.750, 0.794): 10 Si at 2.95–3.43 Å, 5 Fe at 3.08–3.53 Å, 6 Ce at 3.81–4.32 Å
   Fe (0.113, 0.750, 0.391): 5 Si at 2.27–2.36 Å, 2 Fe at 3.00 Å, 5 Ce at 3.08–3.53 Å
   Si (0.049, 0.750, 0.095): 1 Fe at 2.33 Å, 2 Si at 2.51 Å, 6 Ce at 3.06–3.26 Å
   Si (0.673, 0.750, 0.497): 4 Fe at 2.27–2.36 Å, 2 Si at 2.52 Å, 4 Ce at 2.95–3.43 Å
2) Cmcm, 68.3 Å³ per formula unit, relative energy 3.6 kJ/mol; a = 4.088 Å, b = 16.620 Å, c = 4.021 Å
   Ce (0.500, 0.392, 0.250): 4 Fe at 3.10–3.12 Å, 11 Si at 3.10–3.43 Å, 6 Ce at 4.02–4.12 Å
   Fe (0.000, 0.250, 0.250): 4 Si at 2.28–2.31 Å, 4 Fe at 2.87 Å, 4 Ce at 3.10–3.12 Å
   Si (0.500, 0.037, 0.250): 3 Si at 2.36–2.47 Å, 6 Ce at 3.10–3.16 Å
   Si (0.500, 0.186, 0.250): 4 Fe at 2.28–2.31 Å, 1 Si at 2.47 Å, 5 Ce at 3.14–3.43 Å

* * *

CeH3CSO7 polymorphs (±7 meV/atom)

1) P4_1, 140.6 Å³ per formula unit, relative energy 0 meV/atom; a = 6.944 Å, c = 11.660 Å
   Ce: 9 O at 2.38–2.76 Å
   H: 0 to 1 C at 1.09 Å, 0 to 1 O at 0.97 Å
   C: 1 H at 1.09 Å, 2 O at 1.25 Å
   S: 4 O at 1.46–1.48 Å
   O: 0 to 1 S at 1.46–1.48 Å, 1 to 2 Ce at 2.38–2.76 Å, 0 to 1 C at 1.25 Å, 0 to 2 H at 0.97 Å

2) P4_3, 140.5 Å³ per formula unit, relative energy 0 meV/atom; a = 6.940 Å, c = 11.666 Å
   Ce: 9 O at 2.38–2.77 Å
   H: 0 to 1 C at 1.09 Å, 0 to 1 O at 0.97 Å
   C: 1 H at 1.09 Å, 2 O at 1.25 Å
   S: 4 O at 1.46–1.48 Å
   O: 0 to 1 S at 1.46–1.48 Å, 1 to 2 Ce at 2.38–2.77 Å, 0 to 1 C at 1.25 Å, 0 to 2 H at 0.97 Å

* * *

CeH8S2O12 polymorphs (±4 kcal/mol)

a) Fddd, 223.3 Å³ per formula unit, energy above the lowest 0.0 kcal/mol; a = 5.570 Å, b = 12.051 Å, c = 26.617 Å
   Ce: 8 O at 2.29–2.36 Å
   H: 1 O at 0.98 Å
   S: 4 O at 1.46–1.48 Å
   O: 0 to 1 S at 1.46–1.48 Å, 0 to 1 Ce at 2.29–2.36 Å, 0 to 2 H at 0.98 Å
b) Pnma, 224.4 Å³ per formula unit, energy above the lowest 0.4 kcal/mol; a = 14.575 Å, b = 11.037 Å, c = 5.580 Å
   Ce: 8 O at 2.29–2.38 Å
   H: 1 O at 0.98 Å
   S: 4 O at 1.46–1.49 Å
   O: 0 to 1 S at 1.46–1.49 Å, 0 to 1 Ce at 2.29–2.38 Å, 0 to 2 H at 0.98 Å

* * *

CeI3 polymorphs (±0.6 kcal/mol)

1) P6_3/mmc, 196.9 Å³ per formula unit, relative energy 11.7 kcal/mol; a = 10.470 Å, c = 4.149 Å
   Ce (0.333, 0.667, 0.750): 6 I at 3.14 Å
   I (0.203, 0.797, 0.250): 2 Ce at 3.14 Å
2) Cmcm, 150.0 Å³ per formula unit, relative energy 0.0 kcal/mol; a = 4.343 Å, b = 13.935 Å, c = 9.911 Å
   Ce (0.500, 0.242, 0.750): 8 I at 3.15–3.40 Å
   I (0.000, 0.355, 0.565): 3 Ce at 3.25–3.40 Å
   I (0.000, 0.079, 0.750): 2 Ce at 3.15 Å